Crystal structures (calculated, ±0.03 eV per atom)

Gd3S4
Space group I-43d (No. 220), 28 atoms in the conventional cell
Cell: a = 8.304 Å
Gd ×12 at 0.7500 0.3750 0.5000; neighbours 8 S at 2.79–2.97 Å
S ×16 at 0.0733 0.5733 0.9267; neighbours 6 Gd at 2.79–2.97 Å
Volume 143.2 Å³ per formula unit, formation energy -16.57 eV per formula unit

---

GdS
Space group Fm-3m (No. 225), 8 atoms in the conventional cell
Cell: a = 5.541 Å
Gd ×4 at 0.0000 0.0000 0.0000; neighbours 6 S at 2.77 Å
S ×4 at 0.0000 0.5000 0.0000; neighbours 6 Gd at 2.77 Å
Volume 42.5 Å³ per formula unit, formation energy -4.59 eV per formula unit

---

GdS2
Space group P1 (No. 1), 6 atoms in the conventional cell
Cell: a = 4.959 Å, b = 5.292 Å, c = 5.460 Å, α = 104.05 °, β = 92.08 °, γ = 94.41 °
Gd ×1 at 0.3974 0.2693 0.6613; neighbours 8 S at 2.72–3.69 Å
Gd ×1 at 0.8944 0.9205 0.0291; neighbours 8 S at 2.69–3.53 Å
S ×1 at 0.0221 0.7844 0.4915; neighbours 1 S at 2.10 Å, 4 Gd at 2.85–3.69 Å
S ×1 at 0.6080 0.7667 0.5629; neighbours 1 S at 2.10 Å, 4 Gd at 2.78–3.53 Å
S ×1 at 0.4115 0.1229 0.1409; neighbours 4 Gd at 2.69–2.91 Å
S ×1 at 0.9166 0.3861 0.8644; neighbours 4 Gd at 2.72–2.82 Å
Volume 69.2 Å³ per formula unit, formation energy -5.55 eV per formula unit

---

Gd2S3
Space group I-42d (No. 122), 80 atoms in the conventional cell
Cell: a = 8.317 Å, c = 24.911 Å
Gd ×8 at 0.5000 0.5000 0.6656; neighbours 8 S at 2.76–2.98 Å
Gd ×8 at 0.8802 0.2500 0.6250; neighbours 8 S at 2.77–3.03 Å
Gd ×16 at 0.7592 0.6367 0.5391; neighbours 8 S at 2.74–3.13 Å
S ×16 at 0.1822 0.4282 0.6450; neighbours 5 Gd at 2.74–2.97 Å
S ×16 at 0.5689 0.1774 0.6837; neighbours 6 Gd at 2.77–3.13 Å
S ×16 at 0.6731 0.9205 0.4833; neighbours 5 Gd at 2.74–2.98 Å
Volume 107.7 Å³ per formula unit, formation energy -11.85 eV per formula unit

---

Gd4Si3S12
Space group R3c (No. 161), 114 atoms in the conventional cell
Cell: a = 18.799 Å, c = 7.735 Å
Gd ×6 at 0.0000 0.0000 0.5047; neighbours 9 S at 2.80–3.29 Å
Gd ×18 at 0.9948 0.7666 0.2936; neighbours 9 S at 2.78–3.61 Å
Si ×18 at 0.1340 0.4807 0.0121; neighbours 4 S at 2.10–2.15 Å
S ×18 at 0.8474 0.6203 0.3398; neighbours 1 Si at 2.11 Å, 3 Gd at 2.78–3.51 Å
S ×18 at 0.2089 0.6047 0.9218; neighbours 1 Si at 2.15 Å, 3 Gd at 2.80–2.82 Å
S ×18 at 0.2177 0.4653 0.1659; neighbours 1 Si at 2.10 Å, 3 Gd at 2.91–3.29 Å
S ×18 at 0.9356 0.6040 0.9813; neighbours 1 Si at 2.11 Å, 3 Gd at 2.78–3.61 Å
Volume 394.6 Å³ per formula unit, formation energy -31.23 eV per formula unit

---

SmGdS2
Space group R-3m (No. 166), 12 atoms in the conventional cell
Cell: a = 3.971 Å, c = 19.541 Å
Sm ×3 at 0.6667 0.3333 0.8333; neighbours 6 S at 2.84 Å
Gd ×3 at 0.3333 0.6667 0.6667; neighbours 6 S at 2.78 Å
S ×6 at 0.3333 0.6667 0.9193; neighbours 3 Gd at 2.78 Å, 3 Sm at 2.84 Å
Volume 89.0 Å³ per formula unit, formation energy -9.43 eV per formula unit

---

Sm4GdS5
Space group Immm (No. 71), 20 atoms in the conventional cell
Cell: a = 4.003 Å, b = 5.664 Å, c = 20.034 Å
Sm ×4 at 0.0000 0.0000 0.5998; neighbours 6 S at 2.83 Å
Sm ×4 at 0.5000 0.5000 0.6987; neighbours 6 S at 2.83–2.85 Å
Gd ×2 at 0.0000 0.0000 0.0000; neighbours 6 S at 2.79–2.83 Å
S ×4 at 0.5000 0.0000 0.9027; neighbours 2 Gd at 2.79 Å, 4 Sm at 2.83–2.85 Å
S ×4 at 0.5000 0.0000 0.7004; neighbours 6 Sm at 2.83 Å
S ×2 at 0.5000 0.0000 0.5000; neighbours 4 Sm at 2.83 Å, 2 Gd at 2.83 Å
Volume 227.2 Å³ per formula unit, formation energy -23.84 eV per formula unit

---

SmGd2S4
Space group I-42d (No. 122), 28 atoms in the conventional cell
Cell: a = 8.395 Å, c = 8.349 Å
Sm ×4 at 0.5000 0.0000 0.7500; neighbours 8 S at 2.85–3.01 Å
Gd ×8 at 0.1260 0.2500 0.6250; neighbours 8 S at 2.77–3.00 Å
S ×16 at 0.4255 0.1740 0.4441; neighbours 4 Gd at 2.77–3.00 Å, 2 Sm at 2.85–3.01 Å
Volume 147.1 Å³ per formula unit, formation energy -16.90 eV per formula unit